Relaxed crystal structure (calculated, machine-learned potential, ±0.15 kcal/mol per atom)

### H2
Space group P-1 (No. 2), 1 atoms in the conventional cell
Cell: a = 0.978 Å, b = 2.590 Å, c = 2.595 Å, α = 119.60 °, β = 94.21 °, γ = 92.85 °
H ×1
Volume 11.3 Å³ per formula unit, formation energy 24 kcal/mol

* * *

Relaxed crystal structures (±0.6 kJ/mol per atom)

### H2
Space group P6_3/mmc (No. 194), 4 atoms in the conventional cell
Cell: a = 3.479 Å, c = 5.179 Å
H ×4; neighbours 1 H at 0.73 Å
Volume 27.1 Å³ per formula unit, formation energy −2 kJ/mol

### H2
Space group P1 (No. 1), 32 atoms in the conventional cell
Cell: a = 6.515 Å, b = 7.792 Å, c = 9.521 Å, α = 89.96 °, β = 89.95 °, γ = 78.85 °
H ×1; neighbours 1 H at 0.74 Å
H ×1; neighbours 1 H at 0.74 Å
H ×1; neighbours 1 H at 0.74 Å
H ×1; neighbours 1 H at 0.74 Å
H ×1; neighbours 1 H at 0.74 Å
H ×1; neighbours 1 H at 0.74 Å
H ×1; neighbours 1 H at 0.74 Å
H ×1; neighbours 1 H at 0.74 Å
H ×1; neighbours 1 H at 0.74 Å
H ×1; neighbours 1 H at 0.74 Å
H ×1; neighbours 1 H at 0.74 Å
H ×1; neighbours 1 H at 0.74 Å
H ×1; neighbours 1 H at 0.74 Å
H ×1; neighbours 1 H at 0.74 Å
H ×1; neighbours 1 H at 0.74 Å
H ×1; neighbours 1 H at 0.74 Å
H ×1; neighbours 1 H at 0.74 Å
H ×1; neighbours 1 H at 0.74 Å
H ×1; neighbours 1 H at 0.74 Å
H ×1; neighbours 1 H at 0.74 Å
H ×1; neighbours 1 H at 0.74 Å
H ×1; neighbours 1 H at 0.74 Å
H ×1; neighbours 1 H at 0.74 Å
H ×1; neighbours 1 H at 0.74 Å
H ×1; neighbours 1 H at 0.74 Å
H ×1; neighbours 1 H at 0.74 Å
H ×1; neighbours 1 H at 0.74 Å
H ×1; neighbours 1 H at 0.74 Å
H ×1; neighbours 1 H at 0.74 Å
H ×1; neighbours 1 H at 0.74 Å
H ×1; neighbours 1 H at 0.74 Å
H ×1; neighbours 1 H at 0.74 Å
Volume 29.6 Å³ per formula unit, formation energy −2 kJ/mol